Crystal structure (calculated, from a machine-learned potential, ±0.03 eV per atom)

### ZnSn5O7
Space group Pmma (No. 51), 26 atoms in the conventional cell
Cell: a = 26.222 Å, b = 3.173 Å, c = 4.714 Å
Zn ×2 at 0.7500 0.5000 0.0588
Sn ×4 at 0.5833 0.5000 0.0164
Sn ×4 at 0.1768 0.0000 0.4680
Sn ×2 at 0.5000 0.5000 0.5000
O ×4 at 0.8872 0.0000 0.7929
O ×4 at 0.8007 0.5000 0.7620
O ×4 at 0.8509 0.5000 0.2907
O ×2 at 0.7500 0.0000 0.3104
Volume 196.1 Å³ per formula unit, formation energy -19.49 eV per formula unit